Median bond lengths in relaxed crystals (calculated, from a machine-learned potential)

| bond | neighbours | average length, median (Å) | average length, middle 80% (Å) | crystals | example |
| --- | --- | --- | --- | --- | --- |
| Cd–Cl | 6 | 2.63 | 2.60–2.64 | 47 | CdCl2 |